## Relaxed crystal structures (calculated, ±0.03 eV per atom)

### NdCl3O3
Space group P-1 (No. 2), 28 atoms in the conventional cell
Cell: a = 3.908 Å, b = 8.332 Å, c = 19.230 Å, α = 96.93 °, β = 94.60 °, γ = 90.38 °
Nd ×2 at 0.2493 0.2505 0.0025; neighbours 2 O at 2.31 Å, 8 Cl at 2.86–3.52 Å
Nd ×2 at 0.7508 0.7496 0.4975; neighbours 2 O at 2.31 Å, 8 Cl at 2.86–3.52 Å
Cl ×2 at 0.2794 0.9649 0.5718; neighbours 3 Nd at 2.86–2.92 Å
Cl ×2 at 0.7208 0.0352 0.9283; neighbours 3 Nd at 2.86–2.92 Å
Cl ×2 at 0.7212 0.4250 0.4287; neighbours 3 Nd at 2.86–2.91 Å
Cl ×2 at 0.2791 0.5751 0.0713; neighbours 3 Nd at 2.86–2.91 Å
Cl ×2 at 0.8034 0.2966 0.6554; neighbours 1 O at 1.67 Å, 2 Nd at 3.49–3.52 Å
Cl ×2 at 0.1971 0.7033 0.8446; neighbours 1 O at 1.67 Å, 2 Nd at 3.49–3.52 Å
O ×2 at 0.1330 0.2251 0.8087; neighbours 1 O at 1.21 Å
O ×2 at 0.8674 0.7755 0.6915; neighbours 1 O at 1.21 Å
O ×2 at 0.6832 0.8640 0.2251; neighbours 1 O at 1.21 Å
O ×2 at 0.3054 0.1296 0.2746; neighbours 1 O at 1.21 Å
O ×2 at 0.7768 0.2701 0.5675; neighbours 1 Cl at 1.67 Å, 2 Nd at 2.31 Å
O ×2 at 0.2235 0.7302 0.9325; neighbours 1 Cl at 1.67 Å, 2 Nd at 2.31 Å
Volume 154.9 Å³ per formula unit, formation energy -10.45 eV per formula unit

### NdSn2P10Cl37O12
Space group P-1 (No. 2), 124 atoms in the conventional cell
Cell: a = 12.030 Å, b = 12.140 Å, c = 20.909 Å, α = 91.63 °, β = 96.22 °, γ = 90.41 °
Nd: neighbours 8 O at 2.37–2.58 Å, 1 Cl at 3.09 Å
Sn: neighbours 4 to 5 Cl at 2.34–2.44 Å, 0 to 2 O at 2.10–2.14 Å
P: neighbours 1 to 2 O at 1.45–1.50 Å, 2 to 3 Cl at 1.96–2.00 Å
Cl: neighbours 0 to 1 P at 1.96–2.00 Å, 0 to 1 Sn at 2.34–2.44 Å, 0 to 1 Nd at 3.09 Å
O: neighbours 1 P at 1.45–1.50 Å, 0 to 1 Nd at 2.37–2.58 Å, 0 to 1 Sn at 2.10–2.14 Å
Volume 1517.2 Å³ per formula unit, formation energy -88.79 eV per formula unit

### Nd4S4Cl2O
Space group Cmc2_1 (No. 36), 44 atoms in the conventional cell
Cell: a = 8.996 Å, b = 15.848 Å, c = 6.799 Å
Nd ×4 at 0.5000 0.1947 0.7611; neighbours 1 O at 2.31 Å, 5 S at 2.77–3.10 Å, 2 Cl at 2.84 Å
Nd ×8 at 0.7072 0.4006 0.7442; neighbours 1 O at 2.31 Å, 5 S at 2.77–3.22 Å, 2 Cl at 2.84–2.87 Å
Nd ×4 at 0.5000 0.3171 0.2109; neighbours 1 O at 2.35 Å, 6 S at 2.77–3.30 Å, 2 Cl at 3.33 Å
S ×4 at 0.5000 0.4613 0.4579; neighbours 5 Nd at 2.84–3.22 Å
S ×8 at 0.2915 0.2608 0.4801; neighbours 6 Nd at 2.77–3.30 Å
S ×4 at 0.5000 0.1313 0.1411; neighbours 4 Nd at 2.77–2.98 Å
Cl ×8 at 0.8020 0.4347 0.1392; neighbours 4 Nd at 2.84–3.33 Å
O ×4 at 0.5000 0.3331 0.8672; neighbours 4 Nd at 2.31–2.35 Å
Volume 242.3 Å³ per formula unit, formation energy -29.84 eV per formula unit

### Nd7Se4Cl3O17
Space group P-1 (No. 2), 62 atoms in the conventional cell
Cell: a = 6.900 Å, b = 9.353 Å, c = 15.571 Å, α = 87.87 °, β = 81.90 °, γ = 85.12 °
Nd ×2 at 0.8756 0.1629 0.5459; neighbours 8 O at 2.32–3.10 Å, 1 Cl at 3.38 Å
Nd ×2 at 0.6168 0.1628 0.8095; neighbours 8 O at 2.29–2.78 Å, 1 Cl at 3.28 Å
Nd ×2 at 0.6202 0.9934 0.3664; neighbours 8 O at 2.32–2.61 Å
Nd ×2 at 0.8649 0.9974 0.1281; neighbours 8 O at 2.29–2.62 Å
Nd ×2 at 0.3700 0.1640 0.0515; neighbours 6 O at 2.30–2.64 Å, 2 Cl at 3.03–3.11 Å
Nd ×2 at 0.8708 0.8431 0.6924; neighbours 6 O at 2.29–2.47 Å, 2 Cl at 3.01–3.03 Å
Nd ×2 at 0.8291 0.6359 0.2543; neighbours 5 O at 2.30–2.42 Å, 3 Cl at 2.88–3.12 Å
Se ×2 at 0.6513 0.2883 0.2326; neighbours 3 O at 1.67–1.72 Å
Se ×2 at 0.6370 0.7082 0.4980; neighbours 3 O at 1.69–1.73 Å
Se ×2 at 0.7080 0.4474 0.6649; neighbours 3 O at 1.66–1.72 Å
Se ×2 at 0.1160 0.7056 0.0389; neighbours 3 O at 1.67–1.73 Å
Cl ×2 at 0.8511 0.4025 0.3790; neighbours 3 Nd at 2.88–3.38 Å
Cl ×2 at 0.7025 0.6049 0.0845; neighbours 3 Nd at 2.93–3.28 Å
Cl ×2 at 0.8715 0.6046 0.8298; neighbours 3 Nd at 3.03–3.12 Å
O ×2 at 0.6940 0.8666 0.2379; neighbours 4 Nd at 2.30–2.40 Å
O ×2 at 0.5808 0.9587 0.0758; neighbours 4 Nd at 2.29–2.40 Å
O ×2 at 0.6880 0.0519 0.6646; neighbours 4 Nd at 2.29–2.49 Å
O ×2 at 0.8117 0.9573 0.8316; neighbours 4 Nd at 2.29–2.47 Å
O ×2 at 0.0797 0.9672 0.5835; neighbours 4 Nd at 2.32–2.40 Å
O ×2 at 0.6183 0.2266 0.1368; neighbours 1 Se at 1.67 Å, 2 Nd at 2.43–2.62 Å
O ×2 at 0.4629 0.2311 0.3027; neighbours 1 Se at 1.69 Å, 2 Nd at 2.45–2.61 Å
O ×2 at 0.8175 0.1491 0.2560; neighbours 1 Se at 1.72 Å, 3 Nd at 2.41–2.53 Å
O ×2 at 0.8113 0.7758 0.5471; neighbours 1 Se at 1.69 Å, 2 Nd at 2.47–2.52 Å
O ×2 at 0.7446 0.7429 0.3951; neighbours 1 Se at 1.70 Å, 3 Nd at 2.42–3.10 Å
O ×2 at 0.4644 0.8536 0.5030; neighbours 1 Se at 1.73 Å, 3 Nd at 2.50–2.60 Å
O ×2 at 0.6735 0.3867 0.5696; neighbours 1 Se at 1.66 Å, 1 Nd at 2.42 Å
O ×2 at 0.5115 0.3954 0.7336; neighbours 1 Se at 1.70 Å, 2 Nd at 2.37–2.54 Å
O ×2 at 0.8740 0.3120 0.6925; neighbours 1 Se at 1.72 Å, 3 Nd at 2.41–2.78 Å
O ×2 at 0.3343 0.7703 0.0376; neighbours 1 Se at 1.67 Å, 2 Nd at 2.41–2.56 Å
O ×2 at 0.0417 0.7537 0.1445; neighbours 1 Se at 1.72 Å, 3 Nd at 2.39–2.74 Å
O ×2 at 0.9848 0.8462 0.9918; neighbours 1 Se at 1.73 Å, 3 Nd at 2.49–2.64 Å
Volume 495.5 Å³ per formula unit, formation energy -83.72 eV per formula unit

### Nd3TaCl3O6
Space group P6_3/m (No. 176), 26 atoms in the conventional cell
Cell: a = 9.191 Å, c = 5.313 Å
Nd ×6 at 0.0914 0.6851 0.7500; neighbours 6 O at 2.35–2.58 Å, 4 Cl at 2.94–3.00 Å
Ta ×2 at 0.6667 0.3333 0.7500; neighbours 6 O at 1.98 Å
Cl ×6 at 0.2397 0.0524 0.7500; neighbours 4 Nd at 2.94–3.00 Å
O ×12 at 0.5186 0.3630 0.5103; neighbours 1 Ta at 1.98 Å, 3 Nd at 2.35–2.58 Å
Volume 194.3 Å³ per formula unit, formation energy -41.84 eV per formula unit
Same arrangement of atoms: Pr3NbCl3O6, Gd3WCl3O6, La3ReCl3O6, Nd3NbCl3O6

### Nd5Te2Cl3O10
Space group C2/m (No. 12), 40 atoms in the conventional cell
Cell: a = 12.649 Å, b = 5.587 Å, c = 10.035 Å, β = 90.68 °
Nd ×4 at 0.1027 0.5000 0.2330; neighbours 5 O at 2.24–2.43 Å, 3 Cl at 2.99–3.12 Å
Nd ×4 at 0.2914 0.0000 0.1069; neighbours 8 O at 2.30–3.31 Å, 1 Cl at 2.96 Å
Nd ×2 at 0.0000 0.0000 0.0000; neighbours 8 O at 2.39–2.56 Å
Te ×4 at 0.0840 0.0000 0.6708; neighbours 3 O at 1.83–1.89 Å
Cl ×4 at 0.1623 0.0000 0.3505; neighbours 3 Nd at 2.96–3.12 Å
Cl ×2 at 0.5000 0.0000 0.5000; neighbours 2 Nd at 2.99 Å
O ×8 at 0.3540 0.2469 0.9419; neighbours 4 Nd at 2.30–2.39 Å
O ×8 at 0.4485 0.2567 0.2052; neighbours 1 Te at 1.89 Å, 3 Nd at 2.43–2.63 Å
O ×4 at 0.2757 0.5000 0.2833; neighbours 1 Te at 1.83 Å, 3 Nd at 2.24–3.31 Å
Volume 354.5 Å³ per formula unit, formation energy -58.47 eV per formula unit